## Mixtures of solids and their lowest-energy products at 0 K (calculated)

CaBr2 + Zn: no products of lower energy found

EuBr2 + NaBr: no products of lower energy found

Re2O7 + As2O3 ⟶ 2 AsO2 + 2 ReO3
Formation energies (kcal/mol): Re2O7 -308; As2O3 -159; AsO2 -95; ReO3 -145.
ΔE = 2×(-95) + 2×(-145) − 1×(-308) − 1×(-159) = -13 ± 5 kcal/mol

YbF3 + Hg: no products of lower energy found

2 B2S3 + 3 Hf ⟶ 4 B + 3 HfS2
Formation energies (kcal/mol): B2S3 -66; Hf 0; B 0; HfS2 -123.
ΔE = 4×(0) + 3×(-123) − 2×(-66) − 3×(0) = -237 ± 10 kcal/mol

Cs2S + Os: no products of lower energy found